# Crystal structures (calculated, ±0.03 eV/atom)

### Li9Co5Mn2O16
Space group C2/m (No. 12), 64 atoms in the conventional cell
Cell: a = 14.864 Å, b = 2.827 Å, c = 12.774 Å, β = 91.90 °
Li ×4; neighbours 6 O at 1.97–2.17 Å
Li ×4; neighbours 6 O at 1.96–2.34 Å
Li ×4; neighbours 5 O at 1.97–2.11 Å
Li ×4; neighbours 6 O at 1.93–2.25 Å
Li ×2; neighbours 6 O at 2.08–2.14 Å
Mn ×4; neighbours 6 O at 1.84–1.95 Å
Co ×4; neighbours 6 O at 1.90–1.94 Å
Co ×4; neighbours 6 O at 1.77–2.48 Å
Co ×2; neighbours 6 O at 1.91 Å
O ×4; neighbours 2 Mn at 1.89 Å, 3 Li at 1.97–2.17 Å, 1 Co at 2.48 Å
O ×4; neighbours 3 Co at 1.91 Å, 3 Li at 2.10–2.34 Å
O ×4; neighbours 1 Co at 1.77 Å, 5 Li at 1.97–2.08 Å
O ×4; neighbours 2 Co at 1.93 Å, 1 Mn at 1.95 Å, 3 Li at 2.02–2.17 Å
O ×4; neighbours 2 Mn at 1.93 Å, 1 Co at 1.94 Å, 3 Li at 2.11–2.26 Å
O ×4; neighbours 4 Li at 1.93–2.14 Å, 2 Co at 1.96 Å
O ×4; neighbours 3 Co at 1.90–1.92 Å, 3 Li at 2.08–2.25 Å
O ×4; neighbours 1 Mn at 1.84 Å, 2 Li at 2.07 Å, 2 Co at 2.08 Å
Volume 268.2 Å³ per formula unit, formation energy -1.848 eV/atom

---

### Li7Co3Mn2O12
Space group P-1 (No. 2), 24 atoms in the conventional cell
Cell: a = 4.952 Å, b = 5.602 Å, c = 7.455 Å, α = 101.04 °, β = 96.07 °, γ = 106.60 °
Li ×2; neighbours 6 O at 1.99–2.18 Å
Li ×2; neighbours 6 O at 1.96–2.16 Å
Li ×2; neighbours 6 O at 1.97–2.11 Å
Li ×1; neighbours 6 O at 2.00–2.03 Å
Mn ×2; neighbours 6 O at 1.83–1.99 Å
Co ×2; neighbours 6 O at 1.89–1.94 Å
Co ×1; neighbours 6 O at 1.91 Å
O ×2; neighbours 1 Mn at 1.90 Å, 2 Co at 1.92 Å, 3 Li at 2.11–2.18 Å
O ×2; neighbours 1 Mn at 1.85 Å, 1 Co at 1.91 Å, 4 Li at 1.97–2.10 Å
O ×2; neighbours 2 Co at 1.89–1.91 Å, 4 Li at 1.96–2.00 Å
O ×2; neighbours 1 Mn at 1.83 Å, 1 Co at 1.93 Å, 4 Li at 2.01–2.09 Å
O ×2; neighbours 2 Mn at 1.92–1.99 Å, 1 Co at 1.92 Å, 3 Li at 2.10–2.18 Å
O ×2; neighbours 2 Co at 1.93 Å, 1 Mn at 1.94 Å, 3 Li at 2.05–2.16 Å
Volume 191.7 Å³ per formula unit, formation energy -1.956 eV/atom

---

### Li9Co5Mn2O16
Space group P2/m (No. 10), 32 atoms in the conventional cell
Cell: a = 5.087 Å, b = 2.826 Å, c = 18.883 Å, β = 96.65 °
Li ×2; neighbours 6 O at 1.98–2.21 Å
Li ×2; neighbours 6 O at 2.09–2.21 Å
Li ×1; neighbours 6 O at 2.09–2.17 Å
Li ×2; neighbours 5 O at 1.86–2.25 Å
Li ×1; neighbours 6 O at 2.09–2.20 Å
Li ×1; neighbours 6 O at 2.09–2.13 Å
Mn ×2; neighbours 6 O at 1.83–1.98 Å
Co ×2; neighbours 6 O at 1.91–1.93 Å
Co ×1; neighbours 6 O at 1.92 Å
Co ×2; neighbours 5 O at 1.75–2.12 Å
O ×2; neighbours 2 Mn at 1.87 Å, 3 Li at 1.98–2.25 Å
O ×2; neighbours 2 Co at 1.91 Å, 1 Mn at 1.98 Å, 3 Li at 2.09–2.20 Å
O ×2; neighbours 3 Co at 1.91 Å, 3 Li at 2.09–2.17 Å
O ×2; neighbours 3 Co at 1.92 Å, 3 Li at 2.09–2.21 Å
O ×2; neighbours 1 Co at 1.93 Å, 2 Mn at 1.96 Å, 3 Li at 2.11–2.21 Å
O ×2; neighbours 4 Li at 1.86–2.13 Å, 2 Co at 1.93 Å
O ×2; neighbours 1 Co at 1.75 Å, 5 Li at 1.91–2.20 Å
O ×2; neighbours 1 Mn at 1.83 Å, 2 Li at 1.99 Å, 2 Co at 2.12 Å
Volume 269.7 Å³ per formula unit, formation energy -1.839 eV/atom

---

### Li9Co5Mn2O16
Space group Cm (No. 8), 64 atoms in the conventional cell
Cell: a = 14.820 Å, b = 2.816 Å, c = 12.646 Å, β = 91.49 °
Li ×2; neighbours 6 O at 1.94–2.12 Å
Li ×2; neighbours 6 O at 1.91–2.29 Å
Li ×2; neighbours 5 O at 1.96–2.25 Å
Li ×2; neighbours 6 O at 2.04–2.14 Å
Li ×2; neighbours 6 O at 1.95–2.45 Å
Li ×2; neighbours 6 O at 1.89–2.31 Å
Li ×2; neighbours 6 O at 1.92–2.19 Å
Li ×2; neighbours 6 O at 1.96–2.35 Å
Li ×2; neighbours 6 O at 1.99–2.17 Å
Mn ×2; neighbours 6 O at 1.82–1.98 Å, 2 Mn at 2.82 Å
Mn ×2; neighbours 6 O at 1.88–1.94 Å, 2 Mn at 2.82 Å
Co ×2; neighbours 6 O at 1.91–1.93 Å
Co ×2; neighbours 6 O at 1.88–1.97 Å
Co ×2; neighbours 6 O at 1.76–2.46 Å
Co ×2; neighbours 6 O at 1.88–1.95 Å
Co ×2; neighbours 6 O at 1.84–2.01 Å
O ×2; neighbours 2 Mn at 1.90 Å, 3 Li at 1.94–2.18 Å, 1 Co at 2.46 Å
O ×2; neighbours 2 Mn at 1.92 Å, 1 Co at 1.95 Å, 3 Li at 2.16–2.29 Å
O ×2; neighbours 1 Co at 1.84 Å, 5 Li at 1.96–1.99 Å
O ×2; neighbours 2 Co at 1.92 Å, 1 Mn at 1.98 Å, 3 Li at 2.09–2.11 Å
O ×2; neighbours 1 Mn at 1.88 Å, 2 Co at 1.93 Å, 3 Li at 2.06–2.28 Å
O ×2; neighbours 4 Li at 1.89–2.17 Å, 2 Co at 1.96 Å
O ×2; neighbours 3 Co at 1.91 Å, 3 Li at 2.07–2.19 Å
O ×2; neighbours 3 Co at 1.88–1.93 Å, 3 Li at 2.10–2.13 Å
O ×2; neighbours 2 Mn at 1.94 Å, 1 Co at 1.97 Å, 3 Li at 2.06–2.14 Å
O ×2; neighbours 1 Co at 1.76 Å, 5 Li at 1.91–2.16 Å
O ×2; neighbours 3 Co at 1.88–1.91 Å, 2 Li at 2.10 Å
O ×2; neighbours 3 Co at 1.90–2.01 Å, 3 Li at 2.04 Å
O ×2; neighbours 1 Mn at 1.82 Å, 2 Co at 2.09 Å, 3 Li at 2.11–2.45 Å
O ×2; neighbours 1 Mn at 1.92 Å, 2 Co at 1.93 Å, 3 Li at 2.12–2.31 Å
O ×2; neighbours 2 Co at 1.90 Å, 4 Li at 1.92–1.99 Å
O ×2; neighbours 1 Co at 1.93 Å, 2 Mn at 1.93 Å, 3 Li at 2.25–2.35 Å
Volume 263.8 Å³ per formula unit, formation energy -1.843 eV/atom

---

### Li9Co5Mn2O16
Space group P1 (No. 1), 32 atoms in the conventional cell
Cell: a = 5.603 Å, b = 6.341 Å, c = 8.010 Å, α = 89.01 °, β = 89.84 °, γ = 63.80 °
Li ×1; neighbours 6 O at 1.94–2.12 Å
Li ×1; neighbours 6 O at 1.95–2.22 Å
Li ×1; neighbours 6 O at 1.97–2.23 Å
Li ×1; neighbours 6 O at 2.02–2.14 Å
Li ×1; neighbours 6 O at 1.96–2.22 Å
Li ×1; neighbours 6 O at 2.06–2.11 Å
Li ×1; neighbours 6 O at 2.00–2.20 Å
Li ×1; neighbours 6 O at 1.97–2.14 Å
Li ×1; neighbours 6 O at 1.97–2.10 Å
Mn ×1; neighbours 6 O at 1.88–1.92 Å
Mn ×1; neighbours 6 O at 1.81–2.01 Å
Co ×1; neighbours 6 O at 1.87–1.96 Å
Co ×1; neighbours 6 O at 1.88–1.97 Å
Co ×1; neighbours 6 O at 1.89–1.93 Å
Co ×1; neighbours 6 O at 1.89–1.95 Å
Co ×1; neighbours 6 O at 1.88–1.97 Å
O ×1; neighbours 1 Mn at 1.90 Å, 2 Co at 1.91–1.97 Å, 3 Li at 2.07–2.22 Å
O ×1; neighbours 1 Mn at 1.91 Å, 2 Co at 1.91 Å, 3 Li at 2.13–2.17 Å
O ×1; neighbours 2 Co at 1.89 Å, 4 Li at 1.94–2.00 Å
O ×1; neighbours 2 Co at 1.87–1.91 Å, 4 Li at 1.97–2.08 Å
O ×1; neighbours 2 Mn at 1.92–1.97 Å, 1 Co at 1.95 Å, 3 Li at 2.07–2.14 Å
O ×1; neighbours 1 Mn at 1.90 Å, 2 Co at 1.91–1.97 Å, 3 Li at 2.06–2.22 Å
O ×1; neighbours 3 Co at 1.91 Å, 3 Li at 2.06–2.09 Å
O ×1; neighbours 1 Mn at 1.81 Å, 1 Co at 1.95 Å, 4 Li at 2.02–2.10 Å
O ×1; neighbours 1 Mn at 1.90 Å, 2 Co at 1.92–1.96 Å, 3 Li at 2.08–2.23 Å
O ×1; neighbours 1 Mn at 1.85 Å, 1 Co at 1.91 Å, 4 Li at 2.01–2.10 Å
O ×1; neighbours 1 Mn at 1.88 Å, 2 Co at 1.93 Å, 3 Li at 2.07–2.18 Å
O ×1; neighbours 2 Co at 1.88–1.89 Å, 4 Li at 1.96–2.08 Å
O ×1; neighbours 1 Mn at 1.91 Å, 2 Co at 1.92–1.94 Å, 3 Li at 2.07–2.11 Å
O ×1; neighbours 2 Mn at 1.91–2.01 Å, 1 Co at 1.93 Å, 3 Li at 2.10–2.20 Å
O ×1; neighbours 3 Co at 1.89–1.94 Å, 3 Li at 2.07–2.09 Å
O ×1; neighbours 2 Co at 1.88–1.91 Å, 4 Li at 1.95–2.02 Å
Volume 255.3 Å³ per formula unit, formation energy -1.894 eV/atom

---

### Li5CoMn2O8
Space group P-1 (No. 2), 16 atoms in the conventional cell
Cell: a = 2.885 Å, b = 4.964 Å, c = 9.646 Å, α = 78.65 °, β = 87.59 °, γ = 88.00 °
Li ×2; neighbours 6 O at 1.94–2.36 Å
Li ×2; neighbours 5 O at 1.87–2.27 Å
Li ×1; neighbours 6 O at 2.00–2.11 Å
Mn ×1; neighbours 6 O at 1.90–2.16 Å
Mn ×1; neighbours 6 O at 1.90–1.93 Å
Co ×1; neighbours 6 O at 1.84–1.95 Å
O ×2; neighbours 3 Mn at 1.90–2.16 Å, 3 Li at 2.25–2.27 Å
O ×2; neighbours 1 Co at 1.84 Å, 5 Li at 1.87–2.11 Å
O ×2; neighbours 3 Mn at 1.93–1.95 Å, 2 Li at 2.24–2.36 Å
O ×2; neighbours 4 Li at 1.90–2.09 Å, 2 Co at 1.92–1.95 Å
Volume 135.2 Å³ per formula unit, formation energy -1.912 eV/atom